# Relaxed crystal structure (calculated, ±1.2 kcal/mol per atom)

LiYb2Tl
Space group Fm-3m (No. 225), 16 atoms in the conventional cell
Cell: a = 7.625 Å
Li ×4 at 0.0000 0.0000 0.5000; neighbours 8 Yb at 3.30 Å
Yb ×8 at 0.7500 0.2500 0.2500; neighbours 4 Li at 3.30 Å, 4 Tl at 3.30 Å, 6 Yb at 3.81 Å
Tl ×4 at 0.5000 0.5000 0.0000; neighbours 8 Yb at 3.30 Å
Volume 110.8 Å³ per formula unit, formation energy -28 kcal/mol
Same arrangement of atoms: Eu2HgSb, Er2ZnAl, Eu2HgSn, K2AuCd